## Numbers of N neighbours of Nd, 23 sites with N alone (computed)

neighbours: 1, 6, 7, 8, 9, 12
share: 9%, 26%, 13%, 26%, 22%, 4%